# Crystal structures (calculated, from a machine-learned potential, ±5 kJ/mol per atom)

Nd2CdSb3
Space group Cm (No. 8), 12 atoms in the conventional cell
Cell: a = 23.946 Å, b = 4.197 Å, c = 3.390 Å, β = 97.22 °
Nd ×2 at 0.6261 0.0000 0.4768; neighbours 8 Sb at 3.24–3.41 Å, 5 Nd at 3.39–4.20 Å
Nd ×2 at 0.9560 0.5000 0.2724; neighbours 8 Sb at 3.27–3.42 Å, 5 Nd at 3.39–4.20 Å, 2 Cd at 4.09 Å
Cd ×2 at 0.7992 0.5000 0.6278; neighbours 4 Sb at 2.82–2.87 Å, 2 Cd at 3.39 Å, 2 Nd at 4.09 Å
Sb ×2 at 0.8783 0.0000 0.7039; neighbours 2 Cd at 2.82 Å, 4 Nd at 3.27 Å
Sb ×2 at 0.7018 0.5000 0.0424; neighbours 2 Cd at 2.87 Å, 4 Nd at 3.24 Å
Sb ×2 at 0.0413 0.0000 0.8766; neighbours 8 Nd at 3.32–3.42 Å
Volume 169.0 Å³ per formula unit, formation energy -434 kJ/mol

NdIrGe2
Space group Immm (No. 71), 32 atoms in the conventional cell
Cell: a = 4.333 Å, b = 8.862 Å, c = 16.062 Å
Nd ×4 at 0.0000 0.0000 0.7067; neighbours 9 Ge at 2.98–3.45 Å, 6 Ir at 3.23–3.26 Å, 4 Nd at 3.96–4.33 Å
Nd ×4 at 0.0000 0.2437 0.5000; neighbours 4 Ir at 3.19 Å, 10 Ge at 3.30–3.38 Å, 6 Nd at 3.96–4.54 Å
Ge ×4 at 0.0000 0.5000 0.9232; neighbours 1 Ge at 2.47 Å, 2 Ir at 2.49 Å, 6 Nd at 3.01–3.30 Å
Ge ×4 at 0.0000 0.0000 0.9214; neighbours 2 Ir at 2.46 Å, 1 Ge at 2.53 Å, 5 Nd at 3.38–3.45 Å
Ge ×8 at 0.0000 0.3456 0.6991; neighbours 3 Ir at 2.47–2.63 Å, 1 Ge at 2.74 Å, 4 Nd at 2.98–3.32 Å
Ir ×8 at 0.0000 0.2488 0.8540; neighbours 5 Ge at 2.46–2.63 Å, 5 Nd at 3.19–3.26 Å
Volume 77.1 Å³ per formula unit, formation energy -339 kJ/mol

ZnHf3SiS5O24
Space group P1 (No. 1), 102 atoms in the conventional cell
Cell: a = 8.688 Å, b = 8.711 Å, c = 22.613 Å, α = 89.36 °, β = 89.43 °, γ = 60.18 °
Hf: neighbours 6 O at 1.88–2.24 Å
Zn: neighbours 6 O at 1.87–2.26 Å
Si: neighbours 4 O at 1.56–1.66 Å
S: neighbours 4 O at 1.42–1.50 Å
O: neighbours 0 to 1 S at 1.42–1.50 Å, 0 to 1 Zn at 1.87–2.26 Å, 0 to 1 Hf at 1.88–2.24 Å, 0 to 1 Si at 1.56–1.66 Å
Volume 494.9 Å³ per formula unit, formation energy -7576 kJ/mol

KHI2O6
Space group Pca2_1 (No. 29), 80 atoms in the conventional cell
Cell: a = 8.526 Å, b = 7.455 Å, c = 19.356 Å
K ×4 at 0.5138 0.5208 0.3535; neighbours 9 O at 2.67–3.06 Å
K ×4 at 0.5316 0.9977 0.1574; neighbours 9 O at 2.75–3.29 Å
H ×4 at 0.5018 0.7552 0.0060; neighbours 1 O at 1.01 Å
H ×4 at 0.2575 0.7222 0.2630; neighbours 1 O at 1.02 Å
I ×4 at 0.8232 0.8113 0.9991; neighbours 3 O at 1.80–1.83 Å
I ×4 at 0.7222 0.3119 0.0053; neighbours 3 O at 1.79–1.89 Å
I ×4 at 0.8153 0.9453 0.3292; neighbours 3 O at 1.80 Å
I ×4 at 0.7516 0.5405 0.1887; neighbours 3 O at 1.78–1.88 Å
O ×4 at 0.6468 0.7258 0.9579; neighbours 1 I at 1.82 Å, 1 K at 3.06 Å
O ×4 at 0.9391 0.6081 0.9860; neighbours 1 I at 1.83 Å, 1 K at 2.68 Å
O ×4 at 0.7788 0.7827 0.0895; neighbours 1 I at 1.80 Å, 2 K at 2.96–3.01 Å
O ×4 at 0.6220 0.1055 0.0258; neighbours 1 I at 1.80 Å, 1 K at 2.78 Å
O ×4 at 0.9132 0.2149 0.0386; neighbours 1 H at 1.01 Å, 1 I at 1.89 Å, 1 K at 2.97 Å
O ×4 at 0.7543 0.2797 0.9147; neighbours 1 I at 1.79 Å, 2 K at 2.92–2.97 Å
O ×4 at 0.7688 0.0774 0.2534; neighbours 1 I at 1.81 Å, 2 K at 2.81–2.96 Å
O ×4 at 0.6223 0.8735 0.3556; neighbours 1 I at 1.80 Å, 1 K at 2.79 Å
O ×4 at 0.8912 0.7541 0.2834; neighbours 1 I at 1.80 Å, 2 K at 2.67–3.29 Å
O ×4 at 0.6829 0.3569 0.1370; neighbours 1 I at 1.79 Å, 1 K at 3.00 Å
O ×4 at 0.7552 0.4125 0.2725; neighbours 1 H at 1.02 Å, 1 I at 1.88 Å, 2 K at 2.71–2.75 Å
O ×4 at 0.5726 0.6545 0.2061; neighbours 1 I at 1.78 Å, 2 K at 2.75–3.06 Å
Volume 153.8 Å³ per formula unit, formation energy -768 kJ/mol

Bi3As2O10
Space group P-1 (No. 2), 30 atoms in the conventional cell
Cell: a = 6.972 Å, b = 7.197 Å, c = 9.431 Å, α = 110.14 °, β = 107.33 °, γ = 91.97 °
Bi ×2 at 0.2249 0.5843 0.4686; neighbours 6 O at 2.15–2.70 Å
Bi ×2 at 0.2730 0.2512 0.6999; neighbours 6 O at 2.15–2.69 Å
Bi ×2 at 0.1981 0.8299 0.9263; neighbours 9 O at 2.26–2.90 Å
As ×2 at 0.2315 0.9841 0.3075; neighbours 4 O at 1.67–1.71 Å
As ×2 at 0.6911 0.6289 0.9089; neighbours 4 O at 1.68–1.70 Å
O ×2 at 0.1009 0.4800 0.6335; neighbours 4 Bi at 2.15–2.90 Å
O ×2 at 0.1715 0.8074 0.6760; neighbours 2 Bi at 2.20–2.26 Å
O ×2 at 0.0484 0.9729 0.1365; neighbours 1 As at 1.71 Å, 2 Bi at 2.34–2.45 Å
O ×2 at 0.3157 0.2162 0.4488; neighbours 1 As at 1.69 Å, 2 Bi at 2.40–2.70 Å
O ×2 at 0.1328 0.8517 0.3931; neighbours 1 As at 1.69 Å, 2 Bi at 2.32–2.69 Å
O ×2 at 0.4122 0.8844 0.2365; neighbours 1 As at 1.67 Å, 2 Bi at 2.43–2.74 Å
O ×2 at 0.4952 0.4955 0.7406; neighbours 1 As at 1.70 Å, 1 Bi at 2.15 Å
O ×2 at 0.7294 0.5330 0.0530; neighbours 1 As at 1.68 Å, 2 Bi at 2.32–2.74 Å
O ×2 at 0.6215 0.8546 0.9838; neighbours 1 As at 1.69 Å, 2 Bi at 2.30–2.83 Å
O ×2 at 0.8836 0.6214 0.8360; neighbours 1 As at 1.68 Å, 2 Bi at 2.36–2.59 Å
Volume 209.6 Å³ per formula unit, formation energy -1867 kJ/mol

MgNdZn2
Space group Fm-3m (No. 225), 16 atoms in the conventional cell
Cell: a = 6.907 Å
Nd ×4 at 0.0000 0.0000 0.0000; neighbours 8 Zn at 2.99 Å, 6 Mg at 3.45 Å, 12 Nd at 4.88 Å
Mg ×4 at 0.5000 0.5000 0.5000; neighbours 8 Zn at 2.99 Å, 6 Nd at 3.45 Å
Zn ×8 at 0.2500 0.7500 0.7500; neighbours 4 Mg at 2.99 Å, 4 Nd at 2.99 Å
Volume 82.4 Å³ per formula unit, formation energy -134 kJ/mol

# Crystal structure (±0.7 kcal/mol per atom)

### Ba3NiIr2O9
Space group P6_3/mmc (No. 194), 30 atoms in the conventional cell
Cell: a = 5.724 Å, c = 14.186 Å
Ba ×2 at 0.0000 0.0000 0.2500; neighbours 12 O at 2.87–2.91 Å
Ba ×4 at 0.3333 0.6667 0.9144; neighbours 12 O at 2.86–2.94 Å
Ni ×2 at 0.0000 0.0000 0.0000; neighbours 6 O at 2.05 Å
Ir ×4 at 0.3333 0.6667 0.1559; neighbours 6 O at 1.93–2.02 Å
O ×6 at 0.4865 0.9731 0.2500; neighbours 2 Ir at 2.02 Å, 4 Ba at 2.87–2.94 Å
O ×12 at 0.1696 0.3391 0.4173; neighbours 1 Ir at 1.93 Å, 1 Ni at 2.05 Å, 4 Ba at 2.86–2.91 Å
Volume 201.3 Å³ per formula unit, formation energy -648 kcal/mol
Same arrangement of atoms: Ba3NiSb2O9, LiBa3Ir2O9, Ba3ZnSb2O9, LiBa3Ru2O9